## Mixtures of solids and their lowest-energy products at 0 K (calculated, from a machine-learned potential)

MnBr2 + PBr5: no products of lower energy found
Pm2O3 + Y2O3: no products of lower energy found
HfF4 + CeF3: no products of lower energy found
H2S + 2 K ⟶ H2 + K2S   -308 ± 30 kJ/mol


CrI3 + CoI2: no products of lower energy found
2 Sb2O3 + 3 Zr -> 4 Sb + 3 ZrO2   -19.38 ± 0.3 eV


2 UTe3 + 4 NiTe → Ni3Te4 + NiTe2 + 2 UTe2
Formation energies (kcal/mol): UTe3 -78; NiTe -13; Ni3Te4 -48; NiTe2 -20; UTe2 -74.
ΔE = 1×(-48) + 1×(-20) + 2×(-74) − 2×(-78) − 4×(-13) = -8 ± 11 kcal/mol

RhBr3 + CuBr2: no products of lower energy found

NbCl5 + YbCl3: no products of lower energy found